## Relaxed crystal structures (computed, machine-learned potential, ±3 kJ/mol per atom)

### SnNF3
Space group P1 (No. 1), 10 atoms in the conventional cell
Cell: a = 5.048 Å, b = 5.451 Å, c = 6.792 Å, α = 111.87 °, β = 92.78 °, γ = 91.54 °
Sn ×1; neighbours 6 F at 1.89–2.00 Å
Sn ×1; neighbours 5 F at 2.20–2.74 Å
N ×1; neighbours 1 N at 1.10 Å
N ×1; neighbours 1 N at 1.10 Å
F ×1; neighbours 2 Sn at 2.00–2.20 Å
F ×1; neighbours 2 Sn at 1.93–2.74 Å
F ×1; neighbours 2 Sn at 1.99–2.20 Å
F ×1; neighbours 2 Sn at 1.99–2.25 Å
F ×1; neighbours 1 Sn at 1.89 Å
F ×1; neighbours 2 Sn at 1.98–2.29 Å
Volume 86.5 Å³ per formula unit, formation energy -973 kJ/mol

---

### IrS2Cl3O7
Space group P1 (No. 1), 26 atoms in the conventional cell
Cell: a = 7.467 Å, b = 7.801 Å, c = 8.503 Å, α = 88.29 °, β = 88.12 °, γ = 73.26 °
Ir ×1; neighbours 3 O at 2.04–2.09 Å, 3 Cl at 2.19–2.22 Å
Ir ×1; neighbours 3 O at 2.05–2.08 Å, 3 Cl at 2.20 Å
S ×1; neighbours 3 O at 1.42 Å
S ×1; neighbours 3 O at 1.42 Å
S ×1; neighbours 4 O at 1.41–1.53 Å
S ×1; neighbours 4 O at 1.41–1.54 Å
Cl ×1; neighbours 1 Ir at 2.19 Å
Cl ×1; neighbours 1 Ir at 2.20 Å
Cl ×1; neighbours 1 Ir at 2.21 Å
Cl ×1; neighbours 1 Ir at 2.21 Å
Cl ×1; neighbours 1 Ir at 2.21 Å
Cl ×1; neighbours 1 Ir at 2.22 Å
O ×1; neighbours 1 S at 1.52 Å, 1 Ir at 2.04 Å
O ×1; neighbours 1 S at 1.52 Å, 1 Ir at 2.05 Å
O ×1; neighbours 1 S at 1.53 Å, 1 Ir at 2.09 Å
O ×1; neighbours 1 S at 1.54 Å, 1 Ir at 2.08 Å
O ×1; neighbours 1 S at 1.42 Å
O ×1; neighbours 1 S at 1.42 Å
O ×1; neighbours 1 S at 1.42 Å
O ×1; neighbours 1 S at 1.42 Å
O ×1; neighbours 1 S at 1.42 Å
O ×1; neighbours 1 S at 1.42 Å
O ×1; neighbours 1 S at 1.49 Å, 1 Ir at 2.07 Å
O ×1; neighbours 1 S at 1.49 Å, 1 Ir at 2.07 Å
O ×1; neighbours 1 S at 1.41 Å
O ×1; neighbours 1 S at 1.41 Å
Volume 237.0 Å³ per formula unit, formation energy -1109 kJ/mol